Crystal structures of BaMo2P4O16 (computed, ±15 kJ/mol)

A) P2_1/c, 301.0 Å³ per formula unit, energy above the lowest 6.9 kJ/mol; a = 6.435 Å, b = 12.358 Å, c = 9.135 Å, β = 124.0 °
   Ba: 10 O at 2.61–3.11 Å
   Mo: 6 O at 1.66–2.18 Å
   P: 4 O at 1.47–1.60 Å
   O: 0 to 2 P at 1.47–1.60 Å, 0 to 1 Ba at 2.61–3.11 Å, 0 to 1 Mo at 1.66–2.18 Å
B) P2_1/c, 299.6 Å³ per formula unit, energy above the lowest 0.0 kJ/mol; a = 8.001 Å, b = 7.885 Å, c = 12.243 Å, β = 129.1 °
   Ba: 12 O at 2.65–3.58 Å
   Mo: 6 O at 1.67–2.13 Å
   P: 4 O at 1.48–1.64 Å
   O: 0 to 2 P at 1.48–1.64 Å, 0 to 1 Ba at 2.65–3.58 Å, 0 to 1 Mo at 1.67–2.13 Å